## Crystal structures (calculated, ±0.05 eV/atom)

### SrInGaWO6
Space group F-43m (No. 216), 40 atoms in the conventional cell
Cell: a = 7.827 Å
Sr ×4 at 0.2500 0.7500 0.2500; neighbours 12 O at 2.77 Å
In ×4 at 0.7500 0.7500 0.2500; neighbours 12 O at 2.77 Å
Ga ×4 at 0.0000 0.0000 0.0000; neighbours 6 O at 1.99 Å
W ×4 at 0.5000 0.5000 0.5000; neighbours 6 O at 1.92 Å
O ×24 at 0.2543 0.5000 0.5000; neighbours 1 W at 1.92 Å, 1 Ga at 1.99 Å, 2 In at 2.77 Å, 2 Sr at 2.77 Å
Volume 119.9 Å³ per formula unit, formation energy -2.235 eV/atom

---

### Ho2Pd3Al9
Space group Cmcm (No. 63), 56 atoms in the conventional cell
Cell: a = 13.070 Å, b = 7.608 Å, c = 9.387 Å
Ho ×8 at 0.6620 0.1675 0.7500; neighbours 11 Al at 3.02–3.16 Å, 6 Pd at 3.41–3.45 Å, 3 Ho at 4.23–4.45 Å
Al ×4 at 0.5000 0.8711 0.7500; neighbours 2 Pd at 2.54 Å, 6 Al at 2.74–2.76 Å, 2 Ho at 3.09 Å
Al ×16 at 0.8322 0.3328 0.9226; neighbours 3 Pd at 2.56–2.64 Å, 5 Al at 2.74–2.93 Å, 3 Ho at 3.02–3.07 Å
Al ×8 at 0.5000 0.6674 0.4410; neighbours 3 Pd at 2.59–2.64 Å, 5 Al at 2.78–2.83 Å, 2 Ho at 3.05 Å
Al ×8 at 0.3951 0.5563 0.7500; neighbours 2 Pd at 2.54 Å, 6 Al at 2.74–2.83 Å, 2 Ho at 3.05–3.16 Å
Pd ×8 at 0.6716 0.5000 0.0000; neighbours 8 Al at 2.54–2.64 Å, 4 Ho at 3.44 Å
Pd ×4 at 0.5000 0.0000 0.0000; neighbours 8 Al at 2.54–2.64 Å, 4 Ho at 3.41 Å
Volume 233.3 Å³ per formula unit, formation energy -0.736 eV/atom

---

### HoPtGa
Space group Pnma (No. 62), 12 atoms in the conventional cell
Cell: a = 6.811 Å, b = 4.370 Å, c = 7.582 Å
Ho ×4 at 0.0136 0.7500 0.1982; neighbours 6 Pt at 2.88–3.43 Å, 6 Ga at 3.05–3.20 Å, 6 Ho at 3.50–4.37 Å
Ga ×4 at 0.1722 0.7500 0.5755; neighbours 4 Pt at 2.57–2.69 Å, 6 Ho at 3.05–3.20 Å
Pt ×4 at 0.7776 0.7500 0.5985; neighbours 4 Ga at 2.57–2.69 Å, 6 Ho at 2.88–3.43 Å
Volume 56.4 Å³ per formula unit, formation energy -1.177 eV/atom

---

### K2HgC4N4
Space group Fd-3m (No. 227), 88 atoms in the conventional cell, origin choice 2
Cell: a = 12.728 Å
K ×16 at 0.0000 0.0000 0.5000; neighbours 6 N at 2.88 Å
Hg ×8 at 0.8750 0.3750 0.3750; neighbours 4 C at 2.18 Å
C ×32 at 0.5260 0.0260 0.7240; neighbours 1 N at 1.17 Å, 1 Hg at 2.18 Å
N ×32 at 0.0269 0.2231 0.5269; neighbours 1 C at 1.17 Å, 3 K at 2.88 Å
Volume 257.7 Å³ per formula unit, formation energy -0.035 eV/atom